Relaxed crystal structures (calculated, ±0.7 kcal/mol per atom)

### Li4MnVP3O12
Space group P-1 (No. 2), 42 atoms in the conventional cell
Cell: a = 8.265 Å, b = 8.292 Å, c = 9.181 Å, α = 116.42 °, β = 90.62 °, γ = 119.52 °
Li ×2 at 0.7387 0.8056 0.1319; neighbours 4 O at 1.86–2.17 Å
Li ×2 at 0.0587 0.3690 0.0968; neighbours 4 O at 1.91–2.04 Å
Li ×2 at 0.3489 0.0884 0.1636; neighbours 3 O at 1.85–1.91 Å
Li ×2 at 0.2077 0.6733 0.4077; neighbours 4 O at 1.88–2.18 Å
Mn ×2 at 0.8517 0.7088 0.5605; neighbours 6 O at 2.06–2.29 Å
V ×2 at 0.3506 0.6882 0.0279; neighbours 6 O at 1.95–2.07 Å
P ×2 at 0.0531 0.7843 0.2460; neighbours 4 O at 1.51–1.57 Å
P ×2 at 0.4557 0.5111 0.2458; neighbours 4 O at 1.49–1.57 Å
P ×2 at 0.7447 0.1914 0.2384; neighbours 4 O at 1.51–1.57 Å
O ×2 at 0.8492 0.6398 0.1099; neighbours 1 P at 1.57 Å, 2 Li at 1.94–2.04 Å, 1 V at 2.05 Å
O ×2 at 0.4968 0.6572 0.1706; neighbours 1 P at 1.55 Å, 1 Li at 1.90 Å, 1 V at 1.95 Å
O ×2 at 0.1692 0.6799 0.1759; neighbours 1 P at 1.56 Å, 2 Li at 2.00–2.18 Å, 1 V at 2.03 Å
O ×2 at 0.4491 0.3083 0.1062; neighbours 1 P at 1.57 Å, 2 Li at 1.91–2.17 Å, 1 V at 2.07 Å
O ×2 at 0.7964 0.2710 0.1092; neighbours 1 P at 1.57 Å, 1 Li at 1.93 Å, 1 V at 1.98 Å
O ×2 at 0.2502 0.4295 0.2668; neighbours 1 P at 1.54 Å, 2 Li at 1.91–2.07 Å, 1 Mn at 2.29 Å
O ×2 at 0.0391 0.7876 0.4108; neighbours 1 P at 1.51 Å, 1 Li at 2.03 Å, 1 Mn at 2.14 Å
O ×2 at 0.6079 0.6289 0.4083; neighbours 1 P at 1.49 Å, 1 Mn at 2.06 Å
O ×2 at 0.5258 0.0089 0.1689; neighbours 1 P at 1.54 Å, 1 Li at 1.88 Å, 1 V at 1.99 Å
O ×2 at 0.8677 0.1050 0.2445; neighbours 1 P at 1.52 Å, 1 Li at 1.86 Å, 1 Mn at 2.21 Å
O ×2 at 0.7837 0.3743 0.4110; neighbours 1 P at 1.51 Å, 1 Li at 1.88 Å, 1 Mn at 2.23 Å
O ×2 at 0.1496 0.0029 0.2599; neighbours 1 P at 1.52 Å, 1 Li at 1.85 Å, 1 Mn at 2.23 Å
Volume 234.3 Å³ per formula unit, formation energy -1262 kcal/mol

### Li4MnV3P4O16
Space group Pm (No. 6), 28 atoms in the conventional cell
Cell: a = 4.683 Å, b = 5.994 Å, c = 10.314 Å, β = 90.01 °
Li ×2 at 0.9986 0.2486 0.0002; neighbours 6 O at 2.08–2.19 Å
Li ×2 at 0.4995 0.7486 0.5018; neighbours 6 O at 2.08–2.19 Å
Mn ×1 at 0.9742 0.0000 0.2777; neighbours 6 O at 2.11–2.24 Å
V ×1 at 0.5214 0.0000 0.7746; neighbours 6 O at 2.11–2.18 Å
V ×1 at 0.4795 0.5000 0.2245; neighbours 6 O at 2.12–2.18 Å
V ×1 at 0.0200 0.5000 0.7268; neighbours 6 O at 2.13–2.17 Å
P ×1 at 0.9107 0.5000 0.4096; neighbours 4 O at 1.52–1.56 Å
P ×1 at 0.5890 0.5000 0.9095; neighbours 4 O at 1.52–1.56 Å
P ×1 at 0.4107 0.0000 0.0879; neighbours 4 O at 1.52–1.55 Å
P ×1 at 0.0905 0.0000 0.5922; neighbours 4 O at 1.52–1.56 Å
O ×1 at 0.7918 0.5000 0.5481; neighbours 1 P at 1.53 Å, 2 Li at 2.08 Å, 1 V at 2.13 Å
O ×2 at 0.7724 0.2973 0.3394; neighbours 1 P at 1.56 Å, 1 Mn at 2.11 Å, 1 Li at 2.13 Å, 1 V at 2.18 Å
O ×1 at 0.7664 0.0000 0.5964; neighbours 1 P at 1.52 Å, 1 V at 2.17 Å, 2 Li at 2.19 Å
O ×1 at 0.7347 0.0000 0.0928; neighbours 1 P at 1.52 Å, 2 Li at 2.16 Å, 1 Mn at 2.21 Å
O ×2 at 0.7267 0.2965 0.8393; neighbours 1 P at 1.56 Å, 1 Li at 2.11 Å, 2 V at 2.13–2.17 Å
O ×1 at 0.7097 0.5000 0.0477; neighbours 1 P at 1.53 Å, 2 Li at 2.08 Å, 1 V at 2.12 Å
O ×1 at 0.2882 0.0000 0.9498; neighbours 1 P at 1.54 Å, 2 Li at 2.08 Å, 1 V at 2.11 Å
O ×2 at 0.2762 0.7960 0.1578; neighbours 1 P at 1.55 Å, 1 Li at 2.10 Å, 1 V at 2.13 Å, 1 Mn at 2.24 Å
O ×1 at 0.2651 0.5000 0.9040; neighbours 1 P at 1.52 Å, 1 V at 2.16 Å, 2 Li at 2.19 Å
O ×1 at 0.2347 0.5000 0.4037; neighbours 1 P at 1.52 Å, 1 V at 2.18 Å, 2 Li at 2.19 Å
O ×2 at 0.2273 0.7959 0.6618; neighbours 1 P at 1.56 Å, 1 Li at 2.10 Å, 2 V at 2.13–2.18 Å
O ×1 at 0.2119 0.0000 0.4541; neighbours 1 P at 1.53 Å, 2 Li at 2.08 Å, 1 Mn at 2.13 Å
Volume 289.5 Å³ per formula unit, formation energy -1658 kcal/mol

### Li3MnVP3O12
Space group P1 (No. 1), 80 atoms in the conventional cell
Cell: a = 9.616 Å, b = 9.623 Å, c = 9.689 Å, α = 85.22 °, β = 87.41 °, γ = 86.97 °
Li: neighbours 3 to 6 O at 1.83–2.47 Å
Mn: neighbours 6 O at 1.85–2.38 Å
V: neighbours 6 O at 1.88–2.13 Å
P: neighbours 4 O at 1.49–1.59 Å
O: neighbours 1 P at 1.49–1.59 Å, 0 to 2 Mn at 1.85–2.38 Å, 0 to 3 Li at 1.83–2.47 Å, 0 to 1 V at 1.88–2.13 Å
Volume 222.9 Å³ per formula unit, formation energy -1167 kcal/mol

### Li6Mn3WP6O24
Space group P1 (No. 1), 40 atoms in the conventional cell
Cell: a = 8.311 Å, b = 8.321 Å, c = 8.362 Å, α = 61.52 °, β = 65.50 °, γ = 89.13 °
Li ×1 at 0.8874 0.9721 0.1710; neighbours 5 O at 2.00–2.45 Å
Li ×1 at 0.8167 0.6310 0.0891; neighbours 5 O at 1.96–2.48 Å
Li ×1 at 0.5801 0.5588 0.9102; neighbours 4 O at 2.01–2.16 Å
Li ×1 at 0.1720 0.3903 0.8981; neighbours 4 O at 1.95–2.08 Å
Li ×1 at 0.2299 0.0959 0.5008; neighbours 4 O at 1.88–1.99 Å
Li ×1 at 0.1272 0.7137 0.1936; neighbours 4 O at 1.87–2.32 Å
Mn ×1 at 0.5371 0.8478 0.2962; neighbours 6 O at 1.86–2.31 Å
Mn ×1 at 0.9844 0.6895 0.6482; neighbours 5 O at 2.07–2.32 Å
Mn ×1 at 0.0165 0.3137 0.3404; neighbours 5 O at 2.06–2.20 Å
P ×1 at 0.7331 0.5530 0.5103; neighbours 4 O at 1.50–1.56 Å
P ×1 at 0.7273 0.2441 0.2198; neighbours 4 O at 1.50–1.59 Å
P ×1 at 0.7944 0.9589 0.8074; neighbours 4 O at 1.52–1.57 Å
P ×1 at 0.2342 0.0386 0.1780; neighbours 4 O at 1.51–1.57 Å
P ×1 at 0.2711 0.7534 0.7759; neighbours 4 O at 1.50–1.62 Å
P ×1 at 0.2836 0.4741 0.4636; neighbours 4 O at 1.52–1.57 Å
W ×1 at 0.4607 0.1460 0.7064; neighbours 6 O at 1.89–2.04 Å
O ×1 at 0.1595 0.5004 0.6399; neighbours 1 P at 1.52 Å, 1 Li at 1.95 Å, 1 Mn at 2.13 Å
O ×1 at 0.0567 0.8860 0.3049; neighbours 1 P at 1.55 Å, 2 Li at 2.02–2.06 Å, 1 Mn at 2.32 Å
O ×1 at 0.6858 0.7455 0.4252; neighbours 1 P at 1.53 Å, 1 Mn at 1.90 Å, 1 Li at 2.05 Å
O ×1 at 0.0656 0.6872 0.8727; neighbours 1 P at 1.53 Å, 1 Li at 1.97 Å, 1 Mn at 2.23 Å
O ×1 at 0.7841 0.5206 0.6743; neighbours 1 P at 1.50 Å, 1 Mn at 2.07 Å, 1 Li at 2.16 Å
O ×1 at 0.5630 0.3936 0.6163; neighbours 1 P at 1.56 Å, 1 W at 1.89 Å
O ×1 at 0.6769 0.0942 0.1838; neighbours 1 P at 1.52 Å, 1 Mn at 1.94 Å, 1 Li at 2.00 Å
O ×1 at 0.6766 0.4249 0.1159; neighbours 1 P at 1.50 Å, 2 Li at 1.96–2.03 Å
O ×1 at 0.7654 0.7931 0.7826; neighbours 1 P at 1.53 Å, 2 Li at 2.01–2.48 Å, 1 Mn at 2.12 Å
O ×1 at 0.3856 0.9359 0.1757; neighbours 1 P at 1.51 Å, 1 Mn at 1.86 Å
O ×1 at 0.2640 0.1513 0.9509; neighbours 1 P at 1.57 Å, 1 Li at 2.03 Å, 1 W at 2.04 Å
O ×1 at 0.3409 0.8747 0.5442; neighbours 1 P at 1.53 Å, 1 Li at 1.99 Å, 1 Mn at 2.15 Å
O ×1 at 0.6348 0.1559 0.4613; neighbours 1 P at 1.59 Å, 1 W at 1.92 Å
O ×1 at 0.7932 0.8897 0.0128; neighbours 1 P at 1.53 Å, 2 Li at 1.96–2.14 Å, 1 Mn at 2.31 Å
O ×1 at 0.6334 0.0593 0.8075; neighbours 1 P at 1.57 Å, 1 W at 1.92 Å
O ×1 at 0.2290 0.1752 0.2492; neighbours 1 P at 1.51 Å, 1 Li at 1.88 Å, 1 Mn at 2.17 Å
O ×1 at 0.3563 0.5920 0.8555; neighbours 1 P at 1.50 Å, 2 Li at 2.08 Å
O ×1 at 0.3075 0.8982 0.8412; neighbours 1 P at 1.62 Å, 1 W at 1.95 Å, 1 Li at 2.32 Å
O ×1 at 0.4682 0.6117 0.3361; neighbours 1 P at 1.53 Å, 1 Mn at 1.88 Å
O ×1 at 0.2027 0.4958 0.3236; neighbours 1 P at 1.52 Å, 1 Li at 1.87 Å, 1 Mn at 2.10 Å
O ×1 at 0.9320 0.2694 0.1573; neighbours 1 P at 1.54 Å, 2 Li at 2.02–2.45 Å, 1 Mn at 2.10 Å
O ×1 at 0.3171 0.2697 0.5548; neighbours 1 P at 1.57 Å, 1 Li at 1.94 Å, 1 W at 2.02 Å
O ×1 at 0.9693 0.1014 0.6274; neighbours 1 P at 1.52 Å, 1 Li at 1.99 Å, 1 Mn at 2.06 Å
O ×1 at 0.8770 0.5423 0.3291; neighbours 1 P at 1.54 Å, 2 Li at 2.06 Å, 1 Mn at 2.20 Å
Volume 450.3 Å³ per formula unit, formation energy -2278 kcal/mol

### RbLiMn3O4
Space group Cm (No. 8), 18 atoms in the conventional cell
Cell: a = 11.725 Å, b = 3.495 Å, c = 8.251 Å, β = 133.63 °
Rb ×2 at 0.4928 0.5000 0.9995; neighbours 9 O at 2.92–3.65 Å
Li ×2 at 0.1839 0.0000 0.8116; neighbours 4 O at 1.95–2.27 Å
Mn ×2 at 0.7996 0.0000 0.1566; neighbours 4 O at 2.04 Å
Mn ×2 at 0.1329 0.5000 0.4706; neighbours 4 O at 2.02–2.22 Å
Mn ×2 at 0.8764 0.5000 0.5534; neighbours 4 O at 1.99–2.14 Å
O ×2 at 0.7639 0.0000 0.3669; neighbours 4 Mn at 2.05–2.22 Å, 2 Rb at 3.01 Å
O ×2 at 0.9022 0.5000 0.1840; neighbours 3 Mn at 2.02–2.04 Å, 1 Li at 2.27 Å, 2 Rb at 2.95 Å
O ×2 at 0.1073 0.5000 0.8184; neighbours 2 Li at 1.98 Å, 2 Mn at 1.99–2.05 Å, 3 Rb at 3.14–3.65 Å
O ×2 at 0.2410 0.0000 0.6391; neighbours 1 Li at 1.95 Å, 3 Mn at 2.04–2.14 Å, 2 Rb at 2.92 Å
Volume 122.4 Å³ per formula unit, formation energy -402 kcal/mol

### RbLiMn3O4
Space group P1 (No. 1), 27 atoms in the conventional cell
Cell: a = 6.167 Å, b = 7.918 Å, c = 7.918 Å, α = 97.23 °, β = 100.49 °, γ = 101.07 °
Rb ×1 at 0.0007 0.3309 0.3331; neighbours 8 O at 2.93–3.03 Å
Rb ×1 at 0.0010 0.9927 0.0007; neighbours 8 O at 2.92–3.09 Å
Rb ×1 at 0.9960 0.6697 0.6729; neighbours 8 O at 2.89–3.07 Å
Li ×1 at 0.4361 0.1496 0.3281; neighbours 4 O at 1.97–2.13 Å
Li ×1 at 0.5628 0.8470 0.6720; neighbours 4 O at 1.98–2.13 Å
Li ×1 at 0.8192 0.5824 0.0276; neighbours 4 O at 1.94–2.15 Å
Mn ×1 at 0.5531 0.1881 0.0063; neighbours 4 O at 2.01–2.11 Å
Mn ×1 at 0.7956 0.2338 0.6892; neighbours 4 O at 2.01–2.22 Å
Mn ×1 at 0.1951 0.0863 0.6361; neighbours 4 O at 2.01–2.16 Å
Mn ×1 at 0.1749 0.4248 0.9724; neighbours 4 O at 2.01–2.08 Å
Mn ×1 at 0.4540 0.4914 0.6719; neighbours 4 O at 1.99–2.13 Å
Mn ×1 at 0.5538 0.5128 0.3314; neighbours 4 O at 2.01–2.12 Å
Mn ×1 at 0.8029 0.9095 0.3613; neighbours 4 O at 2.02–2.17 Å
Mn ×1 at 0.1879 0.7578 0.3084; neighbours 4 O at 2.03–2.13 Å
Mn ×1 at 0.4608 0.8153 0.9952; neighbours 4 O at 2.00–2.14 Å
O ×1 at 0.8304 0.3287 0.9494; neighbours 3 Mn at 2.01–2.08 Å, 1 Li at 2.04 Å, 2 Rb at 3.02–3.09 Å
O ×1 at 0.6205 0.0240 0.1902; neighbours 3 Mn at 2.02–2.11 Å, 1 Li at 2.02 Å, 2 Rb at 2.97–3.04 Å
O ×1 at 0.6148 0.3484 0.5182; neighbours 3 Mn at 2.01–2.12 Å, 1 Li at 2.02 Å, 2 Rb at 3.03–3.06 Å
O ×1 at 0.6372 0.6846 0.8597; neighbours 2 Li at 1.94–2.13 Å, 2 Mn at 1.99 Å, 2 Rb at 2.89–2.92 Å
O ×1 at 0.1607 0.0099 0.3761; neighbours 1 Li at 1.97 Å, 3 Mn at 2.03–2.17 Å, 2 Rb at 2.93 Å
O ×1 at 0.1611 0.3410 0.7105; neighbours 4 Mn at 2.06–2.22 Å, 2 Rb at 2.96–3.00 Å
O ×1 at 0.8360 0.6584 0.2855; neighbours 3 Mn at 2.01–2.13 Å, 1 Li at 2.03 Å, 2 Rb at 3.00–3.03 Å
O ×1 at 0.8391 0.9884 0.6229; neighbours 1 Li at 1.98 Å, 3 Mn at 2.03–2.16 Å, 2 Rb at 2.92–2.97 Å
O ×1 at 0.3639 0.3136 0.1419; neighbours 3 Mn at 2.01–2.04 Å, 1 Li at 2.13 Å, 2 Rb at 2.94–2.98 Å
O ×1 at 0.3811 0.6490 0.4798; neighbours 3 Mn at 2.03–2.13 Å, 1 Li at 2.03 Å, 2 Rb at 3.03–3.07 Å
O ×1 at 0.3868 0.9827 0.8105; neighbours 3 Mn at 2.01–2.14 Å, 1 Li at 2.03 Å, 2 Rb at 3.03 Å
O ×1 at 0.1747 0.6791 0.0489; neighbours 3 Mn at 2.03–2.05 Å, 1 Li at 2.15 Å, 2 Rb at 2.93–2.97 Å
Volume 122.6 Å³ per formula unit, formation energy -402 kcal/mol

### LiMnRhO4
Space group Imma (No. 74), 28 atoms in the conventional cell
Cell: a = 5.719 Å, b = 6.018 Å, c = 8.219 Å
Li ×4 at 0.0000 0.7500 0.8762; neighbours 4 O at 1.92–2.03 Å
Mn ×4 at 0.7500 0.2500 0.7500; neighbours 6 O at 1.89–1.92 Å
Rh ×4 at 0.5000 0.0000 0.0000; neighbours 6 O at 2.02 Å
O ×8 at 0.0000 0.9636 0.2536; neighbours 2 Mn at 1.92 Å, 1 Li at 2.03 Å, 1 Rh at 2.04 Å
O ×8 at 0.2655 0.2500 0.9803; neighbours 1 Mn at 1.89 Å, 1 Li at 1.92 Å, 2 Rh at 2.02 Å
Volume 70.7 Å³ per formula unit, formation energy -274 kcal/mol

### Li2Mn2S3O12
Space group Pbca (No. 61), 152 atoms in the conventional cell
Cell: a = 8.677 Å, b = 8.775 Å, c = 24.022 Å
Li ×8 at 0.4625 0.8781 0.7091; neighbours 4 O at 1.94–1.98 Å
Li ×8 at 0.6385 0.0698 0.5091; neighbours 4 O at 1.92–2.00 Å
Mn ×8 at 0.9977 0.4012 0.0646; neighbours 6 O at 2.09–2.27 Å
Mn ×8 at 0.0015 0.2052 0.8221; neighbours 6 O at 2.09–2.24 Å
S ×8 at 0.3064 0.4098 0.8854; neighbours 4 O at 1.45–1.48 Å
S ×8 at 0.6439 0.0526 0.7992; neighbours 4 O at 1.45–1.48 Å
S ×8 at 0.1500 0.7465 0.5522; neighbours 4 O at 1.45–1.50 Å
O ×8 at 0.9094 0.3153 0.5815; neighbours 1 S at 1.46 Å, 1 Mn at 2.09 Å
O ×8 at 0.5945 0.1792 0.7626; neighbours 1 S at 1.48 Å, 1 Li at 1.94 Å, 1 Mn at 2.20 Å
O ×8 at 0.6472 0.7323 0.3878; neighbours 1 S at 1.45 Å, 1 Mn at 2.11 Å
O ×8 at 0.4202 0.3846 0.5253; neighbours 1 S at 1.50 Å, 2 Mn at 2.22–2.27 Å
O ×8 at 0.5669 0.6089 0.9642; neighbours 1 S at 1.46 Å, 2 Li at 1.92–2.00 Å
O ×8 at 0.8134 0.0423 0.7981; neighbours 1 S at 1.47 Å, 1 Li at 1.94 Å, 1 Mn at 2.24 Å
O ×8 at 0.9207 0.0916 0.2779; neighbours 1 S at 1.48 Å, 1 Li at 1.96 Å, 1 Mn at 2.19 Å
O ×8 at 0.3101 0.7620 0.0317; neighbours 1 S at 1.48 Å, 1 Li at 2.00 Å, 1 Mn at 2.21 Å
O ×8 at 0.6015 0.5117 0.1578; neighbours 1 S at 1.48 Å, 1 Li at 1.98 Å, 1 Mn at 2.15 Å
O ×8 at 0.9118 0.9168 0.3551; neighbours 1 S at 1.45 Å, 1 Mn at 2.09 Å
O ×8 at 0.3139 0.6786 0.3585; neighbours 1 S at 1.45 Å, 1 Mn at 2.09 Å
O ×8 at 0.7367 0.9761 0.0766; neighbours 1 S at 1.48 Å, 1 Li at 1.99 Å, 1 Mn at 2.16 Å
Volume 228.6 Å³ per formula unit, formation energy -869 kcal/mol

Li3MnO3 polymorphs (±5 kJ/mol)

a) P321, 61.3 Å³ per formula unit, energy above the lowest 32.9 kJ/mol
   Li: 4 O at 1.84–2.02 Å
   Mn: 6 O at 1.93–2.20 Å
   O: 4 Li at 1.84–2.02 Å, 2 Mn at 1.93–2.20 Å
b) P4_2/mnm, 69.2 Å³ per formula unit, energy above the lowest 0.0 kJ/mol
   Li: 4 O at 1.87–2.28 Å
   Mn: 4 O at 1.84–1.94 Å
   O: 1 to 2 Mn at 1.84–1.94 Å, 4 Li at 1.87–2.28 Å
c) P2_1/c, 61.9 Å³ per formula unit, energy above the lowest 20.9 kJ/mol
   Li: 4 to 5 O at 1.90–2.45 Å
   Mn: 5 O at 1.88–2.21 Å
   O: 1 to 2 Mn at 1.88–2.21 Å, 3 to 5 Li at 1.90–2.45 Å

Relaxed crystal structure (±3 kJ/mol per atom)

### LiMnO2
Space group I4_1/amd (No. 141), 32 atoms in the conventional cell, origin choice 2
Cell: a = 5.643 Å, c = 9.098 Å
Li ×8 at 0.5000 0.0000 0.5000; neighbours 6 O at 2.07–2.28 Å
Mn ×8 at 0.0000 0.0000 0.5000; neighbours 6 O at 1.92–2.28 Å
O ×16 at 0.0000 0.0183 0.2501; neighbours 3 Mn at 1.92–2.28 Å, 3 Li at 2.07–2.28 Å
Volume 36.2 Å³ per formula unit, formation energy -847 kJ/mol